Relaxed crystal structure (computed, from a machine-learned potential, ±0.7 kcal/mol per atom)

### CsAuS2O8
Space group P2_1/c (No. 14), 48 atoms in the conventional cell
Cell: a = 10.193 Å, b = 8.834 Å, c = 8.945 Å, β = 111.06 °
Cs ×4 at 0.7534 0.8571 0.6100
Au ×4 at 0.2867 0.6459 0.3661
S ×4 at 0.9061 0.2570 0.4599
S ×4 at 0.4734 0.5314 0.6966
O ×4 at 0.8011 0.2980 0.0370
O ×4 at 0.3685 0.5036 0.2517
O ×4 at 0.4537 0.6515 0.5662
O ×4 at 0.9531 0.7647 0.4307
O ×4 at 0.1339 0.5956 0.6067
O ×4 at 0.5424 0.1003 0.6656
O ×4 at 0.3882 0.0985 0.1319
O ×4 at 0.1145 0.6376 0.1720
Volume 187.9 Å³ per formula unit, formation energy −385 kcal/mol

* * *

Relaxed crystal structures (±0.05 eV/atom)

Cs2AuPS4
Space group Pbcm (No. 57), 32 atoms in the conventional cell
Cell: a = 6.839 Å, b = 19.983 Å, c = 6.975 Å
Cs ×4 at 0.7931 0.9848 0.2500
Cs ×4 at 0.3978 0.1647 0.2500
P ×4 at 0.2751 0.8871 0.2500
Au ×4 at 0.1102 0.7500 0.0000
S ×4 at 0.5313 0.8382 0.2500
S ×8 at 0.1131 0.8646 0.0052
S ×4 at 0.2963 0.9877 0.2500
Volume 238.3 Å³ per formula unit, formation energy -0.921 eV/atom

Cs3AuPb4
Space group Pmmn (No. 59), 16 atoms in the conventional cell, origin choice 2
Cell: a = 7.217 Å, b = 13.652 Å, c = 6.776 Å
Cs ×4 at 0.7500 0.5031 0.6753
Cs ×2 at 0.2500 0.2500 0.9559
Pb ×4 at 0.0242 0.7500 0.5327
Pb ×4 at 0.2500 0.6319 0.8300
Au ×2 at 0.7500 0.2500 0.8181
Volume 333.8 Å³ per formula unit, formation energy -0.315 eV/atom

CsRbAu2
Space group Cm (No. 8), 8 atoms in the conventional cell
Cell: a = 9.357 Å, b = 8.742 Å, c = 4.763 Å, β = 117.78 °
Cs ×2 at 0.3264 0.0000 0.8177
Rb ×2 at 0.8398 0.0000 0.8340
Au ×4 at 0.6669 0.7604 0.1743
Volume 172.3 Å³ per formula unit, formation energy -0.063 eV/atom